Polymorphs of SrLaMnRuO6 (calculated, ±1.5 kcal/mol)

1) Pc, 120.3 Å³ per formula unit, relative energy 0.3 kcal/mol; a = 5.580 Å, b = 5.606 Å, c = 9.453 Å, β = 125.5 °
   Sr: 12 O at 2.45–3.20 Å
   La: 12 O at 2.41–3.32 Å
   Mn: 6 O at 1.91–2.11 Å
   Ru: 6 O at 1.93–2.05 Å
   O: 1 Mn at 1.91–2.11 Å, 1 Ru at 1.93–2.05 Å, 2 Sr at 2.45–3.20 Å, 2 La at 2.41–3.32 Å

2) P1, 119.6 Å³ per formula unit, relative energy 0.0 kcal/mol; a = 5.418 Å, b = 5.422 Å, c = 5.572 Å, α = 60.9 °, β = 61.3 °, γ = 90.0 °
   Sr: 12 O at 2.51–3.13 Å
   La: 12 O at 2.44–3.19 Å
   Mn: 6 O at 1.92–2.13 Å
   Ru: 6 O at 1.95–2.01 Å
   O: 1 Mn at 1.92–2.13 Å, 1 Ru at 1.95–2.01 Å, 2 La at 2.44–3.19 Å, 2 Sr at 2.51–3.13 Å

Polymorphs of SrLaVO4 (±7 meV/atom)

1) Aem2, 93.4 Å³ per formula unit, relative energy 0 meV/atom; a = 5.465 Å, b = 5.450 Å, c = 12.549 Å
   Sr (0.753, 0.250, 0.607): 9 O at 2.42–2.84 Å
   La (0.256, 0.250, 0.393): 9 O at 2.33–2.89 Å
   V (0.250, 0.250, 0.747): 6 O at 1.93–2.12 Å
   O (0.731, 0.250, 0.415): 1 V at 2.11 Å, 1 Sr at 2.42 Å, 4 La at 2.61–2.89 Å
   O (0.238, 0.250, 0.579): 1 V at 2.12 Å, 1 La at 2.33 Å, 4 Sr at 2.68–2.84 Å
   O (0.500, 0.500, 0.750): 2 V at 1.93 Å, 2 La at 2.61 Å, 2 Sr at 2.64 Å
   O (0.000, 0.500, 0.259): 2 V at 1.94 Å, 2 La at 2.58 Å, 2 Sr at 2.70 Å
2) Cmcm, 93.3 Å³ per formula unit, relative energy 5 meV/atom; a = 5.432 Å, b = 12.591 Å, c = 5.454 Å
   Sr (0.500, 0.895, 0.250): 9 O at 2.41–2.74 Å
   La (0.000, 0.890, 0.750): 9 O at 2.36–2.76 Å
   V (0.500, 0.249, 0.250): 6 O at 1.92–2.19 Å
   O (0.000, 0.077, 0.750): 1 V at 2.19 Å, 3 La at 2.36–2.76 Å, 2 Sr at 2.74 Å
   O (0.500, 0.086, 0.250): 1 V at 2.05 Å, 3 Sr at 2.41–2.74 Å, 2 La at 2.73 Å
   O (0.250, 0.250, 0.000): 2 V at 1.92 Å, 2 La at 2.61 Å, 2 Sr at 2.65 Å
3) I4mm, 93.3 Å³ per formula unit, relative energy 0 meV/atom; a = 3.856 Å, c = 12.558 Å
   Sr (0.500, 0.500, 0.857): 9 O at 2.41–2.75 Å
   La (0.000, 0.000, 0.643): 9 O at 2.33–2.74 Å
   V (0.000, 0.000, 0.997): 6 O at 1.93–2.12 Å
   O (0.500, 0.500, 0.665): 1 V at 2.11 Å, 1 Sr at 2.41 Å, 4 La at 2.74 Å
   O (0.000, 0.000, 0.828): 1 V at 2.12 Å, 1 La at 2.33 Å, 4 Sr at 2.75 Å
   O (0.500, 0.000, 0.505): 2 V at 1.93 Å, 2 La at 2.59 Å, 2 Sr at 2.67 Å